## Crystal structures (calculated, ±0.05 eV per atom)

CdSm6Si2S14
Space group P3 (No. 143), 23 atoms in the conventional cell
Cell: a = 10.036 Å, c = 5.620 Å
Sm ×3 at 0.6418 0.8760 0.2475; neighbours 8 S at 2.81–3.03 Å
Sm ×3 at 0.3584 0.1244 0.7521; neighbours 8 S at 2.82–3.01 Å
Cd ×1 at 0.0000 0.0000 0.4921; neighbours 6 S at 2.64–2.68 Å
Si ×1 at 0.3333 0.6667 0.8338; neighbours 4 S at 2.09–2.13 Å
Si ×1 at 0.6667 0.3333 0.3401; neighbours 4 S at 2.09–2.13 Å
S ×1 at 0.3333 0.6667 0.4628; neighbours 1 Si at 2.09 Å, 3 Sm at 2.99 Å
S ×1 at 0.6667 0.3333 0.9684; neighbours 1 Si at 2.09 Å, 3 Sm at 2.99 Å
S ×3 at 0.7422 0.9100 0.7320; neighbours 1 Cd at 2.64 Å, 4 Sm at 2.82–3.03 Å
S ×3 at 0.2567 0.0874 0.2398; neighbours 1 Cd at 2.68 Å, 4 Sm at 2.81–3.01 Å
S ×3 at 0.4782 0.5889 0.9819; neighbours 1 Si at 2.13 Å, 3 Sm at 2.81–2.96 Å
S ×3 at 0.5216 0.4110 0.4862; neighbours 1 Si at 2.13 Å, 3 Sm at 2.82–2.98 Å
Volume 490.2 Å³ per formula unit, formation energy -43.12 eV per formula unit

---

Na2CoZrP4O14
Space group P1 (No. 1), 22 atoms in the conventional cell
Cell: a = 6.500 Å, b = 6.516 Å, c = 6.860 Å, α = 65.86 °, β = 85.11 °, γ = 81.45 °
Na ×1 at 0.2458 0.1821 0.4016; neighbours 6 O at 2.18–3.01 Å
Na ×1 at 0.5305 0.5785 0.0808; neighbours 6 O at 2.24–2.74 Å
Zr ×1 at 0.0087 0.9688 0.0059; neighbours 6 O at 2.04–2.14 Å
Co ×1 at 0.6921 0.7909 0.4568; neighbours 6 O at 2.04–2.36 Å
P ×1 at 0.2195 0.6739 0.4617; neighbours 4 O at 1.47–1.59 Å
P ×1 at 0.9680 0.5318 0.8694; neighbours 4 O at 1.50–1.57 Å
P ×1 at 0.4907 0.1189 0.9726; neighbours 4 O at 1.47–1.57 Å
P ×1 at 0.7313 0.2477 0.5575; neighbours 4 O at 1.49–1.61 Å
O ×1 at 0.5573 0.2611 0.7342; neighbours 2 P at 1.57–1.61 Å
O ×1 at 0.3007 0.5216 0.3548; neighbours 1 P at 1.47 Å, 2 Na at 2.18–2.24 Å
O ×1 at 0.7596 0.6413 0.7743; neighbours 1 P at 1.50 Å, 1 Co at 2.05 Å, 1 Na at 2.40 Å
O ×1 at 0.3258 0.9765 0.9606; neighbours 1 P at 1.55 Å, 1 Zr at 2.06 Å, 1 Na at 2.57 Å
O ×1 at 0.6629 0.1091 0.4531; neighbours 1 P at 1.49 Å, 1 Co at 2.04 Å, 1 Na at 2.71 Å
O ×1 at 0.6835 0.9493 0.0796; neighbours 1 P at 1.55 Å, 1 Zr at 2.14 Å, 1 Co at 2.36 Å, 1 Na at 2.74 Å
O ×1 at 0.0490 0.6652 0.9779; neighbours 1 P at 1.52 Å, 1 Zr at 2.04 Å
O ×1 at 0.9309 0.1296 0.6884; neighbours 1 P at 1.55 Å, 1 Zr at 2.06 Å, 1 Na at 2.67 Å
O ×1 at 0.1322 0.5182 0.6913; neighbours 2 P at 1.57–1.59 Å
O ×1 at 0.0242 0.8376 0.3451; neighbours 1 P at 1.57 Å, 1 Zr at 2.13 Å, 1 Co at 2.25 Å, 1 Na at 3.01 Å
O ×1 at 0.4115 0.2755 0.0742; neighbours 1 P at 1.47 Å, 2 Na at 2.24–2.29 Å
O ×1 at 0.7511 0.4902 0.4118; neighbours 1 P at 1.50 Å, 1 Co at 2.08 Å, 1 Na at 2.61 Å
O ×1 at 0.3720 0.8103 0.4926; neighbours 1 P at 1.51 Å, 1 Co at 2.07 Å, 1 Na at 2.28 Å
O ×1 at 0.9647 0.2849 0.0227; neighbours 1 P at 1.52 Å, 1 Zr at 2.09 Å
Volume 262.1 Å³ per formula unit, formation energy -57.86 eV per formula unit

---

Li2MnSnP2O8
Space group P2_1 (No. 4), 28 atoms in the conventional cell
Cell: a = 4.828 Å, b = 6.200 Å, c = 11.688 Å, β = 91.33 °
Li ×2 at 0.4113 0.0059 0.4683; neighbours 4 O at 1.96–2.07 Å
Li ×2 at 0.1272 0.0527 0.9458; neighbours 4 O at 1.90–2.16 Å
Mn ×2 at 0.8883 0.7450 0.3050; neighbours 6 O at 2.14–2.24 Å
Sn ×2 at 0.4241 0.2480 0.2266; neighbours 5 O at 2.23–2.53 Å
P ×2 at 0.8816 0.2438 0.4189; neighbours 4 O at 1.52–1.56 Å
P ×2 at 0.3017 0.7477 0.1370; neighbours 4 O at 1.51–1.57 Å
O ×2 at 0.1673 0.7481 0.4528; neighbours 1 P at 1.52 Å, 1 Li at 1.99 Å, 1 Mn at 2.17 Å
O ×2 at 0.1903 0.2362 0.3907; neighbours 1 P at 1.53 Å, 1 Li at 1.99 Å, 1 Sn at 2.25 Å
O ×2 at 0.7230 0.0474 0.3664; neighbours 1 P at 1.56 Å, 1 Li at 1.96 Å, 1 Mn at 2.17 Å, 1 Sn at 2.49 Å
O ×2 at 0.7335 0.4462 0.3694; neighbours 1 P at 1.55 Å, 1 Li at 2.07 Å, 1 Mn at 2.14 Å, 1 Sn at 2.53 Å
O ×2 at 0.1464 0.5473 0.1871; neighbours 1 P at 1.57 Å, 1 Li at 2.02 Å, 1 Mn at 2.24 Å, 1 Sn at 2.33 Å
O ×2 at 0.2009 0.9334 0.2157; neighbours 1 P at 1.56 Å, 1 Mn at 2.19 Å, 1 Sn at 2.23 Å
O ×2 at 0.6143 0.7182 0.1506; neighbours 1 P at 1.52 Å, 1 Li at 1.99 Å, 1 Mn at 2.22 Å
O ×2 at 0.8036 0.2802 0.9847; neighbours 1 P at 1.51 Å, 2 Li at 1.90–2.16 Å
Volume 174.9 Å³ per formula unit, formation energy -33.57 eV per formula unit

---

CePdSi
Space group P2_1/c (No. 14), 24 atoms in the conventional cell
Cell: a = 10.681 Å, b = 5.804 Å, c = 7.830 Å, β = 92.00 °
Ce ×4 at 0.8606 0.6354 0.9680; neighbours 7 Pd at 2.97–3.45 Å, 5 Si at 3.03–3.40 Å, 6 Ce at 3.39–4.13 Å
Ce ×4 at 0.6316 0.1299 0.8256; neighbours 5 Pd at 3.05–3.39 Å, 7 Si at 3.12–3.26 Å, 8 Ce at 3.91–4.26 Å
Si ×4 at 0.4233 0.1344 0.5354; neighbours 1 Si at 2.34 Å, 2 Pd at 2.43–2.48 Å, 6 Ce at 3.03–3.25 Å
Si ×4 at 0.8531 0.3525 0.6225; neighbours 4 Pd at 2.43–2.56 Å, 6 Ce at 3.08–3.40 Å
Pd ×4 at 0.9481 0.0942 0.8344; neighbours 3 Si at 2.43–2.56 Å, 6 Ce at 2.97–3.45 Å, 3 Pd at 2.99–3.39 Å
Pd ×4 at 0.3295 0.1111 0.8196; neighbours 3 Si at 2.43–2.51 Å, 6 Ce at 2.98–3.25 Å
Volume 60.6 Å³ per formula unit, formation energy -2.98 eV per formula unit

---

CsCaI3
Space group Pm-3m (No. 221), 5 atoms in the conventional cell
Cell: a = 6.090 Å
Cs ×1 at 0.5000 0.5000 0.5000; neighbours 12 I at 4.31 Å
Ca ×1 at 0.0000 0.0000 0.0000; neighbours 6 I at 3.05 Å
I ×3 at 0.0000 0.5000 0.0000; neighbours 2 Ca at 3.05 Å, 4 Cs at 4.31 Å
Volume 225.9 Å³ per formula unit, formation energy -9.15 eV per formula unit

---

RbWO7
Space group P-1 (No. 2), 36 atoms in the conventional cell
Cell: a = 6.579 Å, b = 7.790 Å, c = 12.679 Å, α = 98.32 °, β = 104.56 °, γ = 104.74 °
Rb ×2 at 0.3578 0.7670 0.0752; neighbours 12 O at 2.86–3.67 Å
Rb ×2 at 0.6745 0.2565 0.4300; neighbours 11 O at 2.82–3.48 Å
W ×2 at 0.0698 0.9959 0.3025; neighbours 6 O at 1.73–2.14 Å
W ×2 at 0.2745 0.2454 0.1127; neighbours 6 O at 1.71–1.95 Å
O ×2 at 0.2416 0.0681 0.2058; neighbours 2 W at 1.92–1.95 Å, 2 Rb at 3.04–3.31 Å
O ×2 at 0.9915 0.2635 0.1207; neighbours 1 O at 1.49 Å, 1 W at 1.93 Å, 1 Rb at 2.86 Å
O ×2 at 0.0677 0.2910 0.7147; neighbours 1 O at 1.32 Å, 1 W at 2.14 Å
O ×2 at 0.8116 0.0207 0.2927; neighbours 1 W at 1.73 Å, 2 Rb at 2.82–3.42 Å
O ×2 at 0.5624 0.6538 0.3815; neighbours 1 O at 1.21 Å, 2 Rb at 3.25–3.46 Å
O ×2 at 0.1228 0.3677 0.4242; neighbours 1 O at 1.32 Å, 2 Rb at 2.88–3.00 Å
O ×2 at 0.2526 0.1013 0.9919; neighbours 1 W at 1.71 Å, 2 Rb at 2.89–3.12 Å
O ×2 at 0.0053 0.2553 0.8026; neighbours 1 O at 1.32 Å, 1 W at 2.07 Å, 1 Rb at 3.14 Å
O ×2 at 0.1043 0.4054 0.0698; neighbours 1 O at 1.49 Å, 1 W at 1.92 Å, 2 Rb at 2.87–2.97 Å
O ×2 at 0.7627 0.0042 0.5672; neighbours 1 W at 1.74 Å, 2 Rb at 2.88–3.08 Å
O ×2 at 0.5830 0.3233 0.6892; neighbours 1 O at 1.21 Å, 2 Rb at 3.12–3.48 Å
O ×2 at 0.5294 0.4474 0.1228; neighbours 1 O at 1.49 Å, 1 W at 1.95 Å, 2 Rb at 3.06–3.16 Å
O ×2 at 0.5772 0.3320 0.2043; neighbours 1 O at 1.49 Å, 1 W at 1.92 Å, 2 Rb at 2.95–3.67 Å
O ×2 at 0.2014 0.2848 0.3530; neighbours 1 O at 1.32 Å, 1 W at 2.13 Å, 1 Rb at 3.09 Å
Volume 148.2 Å³ per formula unit, formation energy -10.60 eV per formula unit

---

MgLaNi2
Space group Cmcm (No. 63), 16 atoms in the conventional cell
Cell: a = 4.109 Å, b = 12.867 Å, c = 5.840 Å
La ×4 at 0.5000 0.7249 0.2500; neighbours 6 Ni at 2.95 Å, 5 Mg at 3.42–3.76 Å, 6 La at 3.63–4.11 Å
Mg ×4 at 0.0000 0.9591 0.2500; neighbours 8 Ni at 2.76–2.90 Å, 2 Mg at 3.10 Å, 5 La at 3.42–3.76 Å
Ni ×8 at 0.0000 0.5885 0.0467; neighbours 2 Ni at 2.34–2.37 Å, 4 Mg at 2.76–2.90 Å, 3 La at 2.95 Å
Volume 77.2 Å³ per formula unit, formation energy -0.66 eV per formula unit

---

PrP5
Space group P2_1/m (No. 11), 12 atoms in the conventional cell
Cell: a = 4.909 Å, b = 9.566 Å, c = 5.465 Å, β = 103.70 °
Pr ×2 at 0.5260 0.7500 0.3616; neighbours 9 P at 2.99–3.86 Å, 4 Pr at 4.91–5.04 Å
P ×2 at 0.7876 0.7500 0.9143; neighbours 2 P at 2.21 Å, 3 Pr at 2.99–3.86 Å
P ×4 at 0.1203 0.5901 0.9598; neighbours 3 P at 2.16–2.21 Å, 1 Pr at 3.01 Å
P ×4 at 0.2104 0.5357 0.6028; neighbours 2 P at 2.16–2.21 Å, 2 Pr at 3.01–3.05 Å
Volume 124.7 Å³ per formula unit, formation energy -3.80 eV per formula unit